## Mixtures of solids and their lowest-energy products at 0 K (computed)

TiSe2 + 5 Pd -> 2 PdSe + TiPd3
Formation energies (kcal/mol): TiSe2 -85.00; Pd 0.00; PdSe -17.89; TiPd3 -62.67.
ΔE = 2×(-17.89) + 1×(-62.67) − 1×(-85.00) − 5×(0.00) ≈ -13 ± 7 kcal/mol

UCl6 + MnCl2: no products of lower energy found

CuS + 2 Rb -> Cu + Rb2S
Formation energies (kcal/mol): CuS -13; Rb 0; Cu 0; Rb2S -84.
ΔE = 1×(0) + 1×(-84) − 1×(-13) − 2×(0) = -71 ± 3 kcal/mol

ZrBr4 + RbBr: no products of lower energy found

2 CuSe + Re -> 2 Cu + ReSe2
Formation energies (kcal/mol): CuSe -10; Re 0; Cu 0; ReSe2 -31.
ΔE = 2×(0) + 1×(-31) − 2×(-10) − 1×(0) = -11 ± 4 kcal/mol

3 SiS2 + 4 Lu -> 3 Si + 2 Lu2S3
Formation energies (kcal/mol): SiS2 -54.4; Lu 0.0; Si 0.0; Lu2S3 -269.6.
ΔE = 3×(0.0) + 2×(-269.6) − 3×(-54.4) − 4×(0.0) ≈ -376 ± 10 kcal/mol

3 ThBr4 + 4 Y -> 3 Th + 4 YBr3
Formation energies (kcal/mol): ThBr4 -226.2; Y 0.0; Th 0.0; YBr3 -199.3.
ΔE = 3×(0.0) + 4×(-199.3) − 3×(-226.2) − 4×(0.0) ≈ -119 ± 9 kcal/mol

RbCl + RhCl3: no products of lower energy found

* * *

Sb2Se3 + 2 Gd = 2 Sb + Gd2Se3   -9.43 ± 0.3 eV
SrSe + Ho2Se3: no products of lower energy found
YCl3 + Hg: no products of lower energy found
Ho2O3 + Tc: no products of lower energy found
FeBr2 + TiBr4: no products of lower energy found
ThBr4 + 4 K = Th + 4 KBr   -6.23 ± 0.18 eV

* * *

SiBr4 + NdBr3: no products of lower energy found

12 Tl2O + 24 PdO ⟶ 8 Tl2O3 + 5 Pd3Tl + 3 TlPd3O4
Formation energies (kJ/mol): Tl2O −162.5; PdO −112.9; Tl2O3 −409.0; Pd3Tl −127.0; TlPd3O4 −543.9.
ΔE = 8×(−409.0) + 5×(−127.0) + 3×(−543.9) − 12×(−162.5) − 24×(−112.9) ≈ −879 ± 60 kJ/mol

DyCl3 + SiCl4: no products of lower energy found

3 PtCl2 + 2 Nd ⟶ 3 Pt + 2 NdCl3
Formation energies (kJ/mol): PtCl2 −132.4; Nd 0.0; Pt 0.0; NdCl3 −1037.6.
ΔE = 3×(0.0) + 2×(−1037.6) − 3×(−132.4) − 2×(0.0) ≈ −1678 ± 20 kJ/mol

WTe2 + 2 Ir ⟶ IrTe2 + WIr
Formation energies (kJ/mol): WTe2 −45.0; Ir 0.0; IrTe2 −94.4; WIr −58.3.
ΔE = 1×(−94.4) + 1×(−58.3) − 1×(−45.0) − 2×(0.0) ≈ −108 ± 18 kJ/mol

YbBr3 + Ag: no products of lower energy found

2 Au2O3 + 3 Hf ⟶ 4 Au + 3 HfO2
Formation energies (kJ/mol): Au2O3 −30.8; Hf 0.0; Au 0.0; HfO2 −1122.2.
ΔE = 4×(0.0) + 3×(−1122.2) − 2×(−30.8) − 3×(0.0) ≈ −3305 ± 20 kJ/mol

MgSe + BaSe: no products of lower energy found

* * *

TlF + WF6: no products of lower energy found

AcBr3 + GaBr3: no products of lower energy found

Hg2Br2 + Tc: no products of lower energy found

BeTe + Ho2Te3: no products of lower energy found

3 ZnF2 + 2 Pr ⟶ 3 Zn + 2 PrF3
Formation energies (kJ/mol): ZnF2 -772.5; Pr 0.0; Zn 0.0; PrF3 -1699.9.
ΔE = 3×(0.0) + 2×(-1699.9) − 3×(-772.5) − 2×(0.0) ≈ -1082 ± 20 kJ/mol

BeCl2 + Tc: no products of lower energy found

* * *

CeO2 + Y2O3: no products of lower energy found

SrF2 + Ru: no products of lower energy found

* * *

3 Pr2O3 + 5 Ga2O3 -> 2 Pr3Ga5O12
Formation energies (eV): Pr2O3 -18.63; Ga2O3 -11.39; Pr3Ga5O12 -57.92.
ΔE = 2×(-57.92) − 3×(-18.63) − 5×(-11.39) = -3.00 ± 0.7 eV

GeI4 + 2 Mg -> Ge + 2 MgI2
Formation energies (eV): GeI4 -1.66; Mg 0.00; Ge 0.00; MgI2 -3.81.
ΔE = 1×(0.00) + 2×(-3.81) − 1×(-1.66) − 2×(0.00) = -5.96 ± 0.14 eV

Sm2O3 + PuO2: no products of lower energy found

BeCl2 + VCl5: no products of lower energy found

LiI + Tc: no products of lower energy found

Tl2O3 + 2 PtO2 -> Tl2Pt2O7
Formation energies (eV): Tl2O3 -4.239; PtO2 -1.716; Tl2Pt2O7 -9.241.
ΔE = 1×(-9.241) − 1×(-4.239) − 2×(-1.716) ≈ -1.57 ± 0.18 eV

Cs2S + Sm -> 2 Cs + SmS
Formation energies (eV): Cs2S -3.74; Sm 0.00; Cs 0.00; SmS -4.81.
ΔE = 2×(0.00) + 1×(-4.81) − 1×(-3.74) − 1×(0.00) = -1.07 ± 0.14 eV

MoTe2 + Pr2Te3: no products of lower energy found

3 WBr4 + 4 Cr -> 3 W + 4 CrBr3
Formation energies (eV): WBr4 -2.589; Cr 0.000; W 0.000; CrBr3 -4.022.
ΔE = 3×(0.000) + 4×(-4.022) − 3×(-2.589) − 4×(0.000) ≈ -8.32 ± 0.4 eV

5 WCl4 + 4 Nb -> 3 W + 4 NbCl4 + 2 WCl2
Formation energies (eV): WCl4 -4.84; Nb 0.00; W 0.00; NbCl4 -7.31; WCl2 -2.53.
ΔE = 3×(0.00) + 4×(-7.31) + 2×(-2.53) − 5×(-4.84) − 4×(0.00) = -10.10 ± 0.6 eV